# Relaxed crystal structure (computed, ±5 kJ/mol per atom)

Ni3H
Space group P-31m (No. 162), 8 atoms in the conventional cell
Cell: a = 4.355 Å, c = 4.147 Å
Ni ×6 at 0.3297 0.3297 0.2564
H ×2 at 0.3333 0.6667 0.0000
Volume 34.0 Å³ per formula unit, formation energy 9 kJ/mol